Crystal structures (computed, from a machine-learned potential, ±3 kJ/mol per atom)

Mn2SnC10Cl2O10
Space group P2_1/c (No. 14), 100 atoms in the conventional cell
Cell: a = 10.148 Å, b = 11.892 Å, c = 15.612 Å, β = 118.78 °
Mn ×4; neighbours 5 C at 1.85 Å, 1 Sn at 2.63 Å
Mn ×4; neighbours 5 C at 1.83–1.87 Å, 1 Sn at 2.64 Å
Sn ×4; neighbours 2 Cl at 2.39 Å, 2 Mn at 2.63 Å
C ×4; neighbours 1 O at 1.14 Å, 1 Mn at 1.86 Å
C ×4; neighbours 1 O at 1.14 Å, 1 Mn at 1.86 Å
C ×4; neighbours 1 O at 1.14 Å, 1 Mn at 1.83 Å
C ×4; neighbours 1 O at 1.14 Å, 1 Mn at 1.86 Å
C ×4; neighbours 1 O at 1.14 Å, 1 Mn at 1.86 Å
C ×4; neighbours 1 O at 1.14 Å, 1 Mn at 1.85 Å
C ×4; neighbours 1 O at 1.14 Å, 1 Mn at 1.86 Å
C ×4; neighbours 1 O at 1.14 Å, 1 Mn at 1.85 Å
C ×4; neighbours 1 O at 1.14 Å, 1 Mn at 1.87 Å
C ×4; neighbours 1 O at 1.14 Å, 1 Mn at 1.86 Å
Cl ×4; neighbours 1 Sn at 2.40 Å
Cl ×4; neighbours 1 Sn at 2.39 Å
O ×4; neighbours 1 C at 1.14 Å
O ×4; neighbours 1 C at 1.14 Å
O ×4; neighbours 1 C at 1.14 Å
O ×4; neighbours 1 C at 1.14 Å
O ×4; neighbours 1 C at 1.14 Å
O ×4; neighbours 1 C at 1.14 Å
O ×4; neighbours 1 C at 1.14 Å
O ×4; neighbours 1 C at 1.14 Å
O ×4; neighbours 1 C at 1.14 Å
O ×4; neighbours 1 C at 1.14 Å
Volume 412.8 Å³ per formula unit, formation energy -2110 kJ/mol

---

MoC3S2Cl7O
Space group Pc (No. 7), 28 atoms in the conventional cell
Cell: a = 8.170 Å, b = 9.829 Å, c = 8.115 Å, β = 109.00 °
Mo ×2; neighbours 1 O at 1.65 Å, 4 Cl at 2.34–2.37 Å
C ×2; neighbours 2 C at 1.39 Å, 1 Cl at 1.70 Å
C ×2; neighbours 1 C at 1.39 Å, 1 Cl at 1.68 Å, 1 S at 1.69 Å
C ×2; neighbours 1 C at 1.39 Å, 1 Cl at 1.68 Å, 1 S at 1.69 Å
S ×2; neighbours 1 C at 1.69 Å, 1 S at 2.03 Å
S ×2; neighbours 1 C at 1.69 Å, 1 S at 2.03 Å
Cl ×2; neighbours 1 Mo at 2.34 Å
Cl ×2; neighbours 1 Mo at 2.37 Å
Cl ×2; neighbours 1 C at 1.70 Å
Cl ×2; neighbours 1 Mo at 2.34 Å
Cl ×2; neighbours 1 C at 1.68 Å
Cl ×2; neighbours 1 C at 1.68 Å
Cl ×2; neighbours 1 Mo at 2.34 Å
O ×2; neighbours 1 Mo at 1.65 Å
Volume 308.1 Å³ per formula unit, formation energy -720 kJ/mol

---

Mo2C3S2Cl10O2
Space group P2_1/c (No. 14), 152 atoms in the conventional cell
Cell: a = 11.453 Å, b = 18.777 Å, c = 18.838 Å, β = 122.00 °
Mo ×4; neighbours 1 O at 1.65 Å, 5 Cl at 2.32–2.82 Å
Mo ×4; neighbours 1 O at 1.65 Å, 5 Cl at 2.28–2.80 Å
Mo ×4; neighbours 1 O at 1.65 Å, 5 Cl at 2.30–2.81 Å
Mo ×4; neighbours 1 O at 1.65 Å, 5 Cl at 2.31–2.83 Å
C ×4; neighbours 2 C at 1.39 Å, 1 Cl at 1.69 Å
C ×4; neighbours 1 C at 1.39 Å, 1 Cl at 1.68 Å, 1 S at 1.69 Å
C ×4; neighbours 2 C at 1.39 Å, 1 Cl at 1.69 Å
C ×4; neighbours 1 C at 1.39 Å, 1 Cl at 1.68 Å, 1 S at 1.69 Å
C ×4; neighbours 1 C at 1.39 Å, 1 Cl at 1.68 Å, 1 S at 1.69 Å
C ×4; neighbours 1 C at 1.39 Å, 1 Cl at 1.68 Å, 1 S at 1.69 Å
S ×4; neighbours 1 C at 1.69 Å, 1 S at 2.03 Å
S ×4; neighbours 1 C at 1.69 Å, 1 S at 2.03 Å
S ×4; neighbours 1 C at 1.69 Å, 1 S at 2.03 Å
S ×4; neighbours 1 C at 1.69 Å, 1 S at 2.03 Å
Cl ×4; neighbours 1 C at 1.68 Å
Cl ×4; neighbours 1 C at 1.68 Å
Cl ×4; neighbours 1 Mo at 2.32 Å
Cl ×4; neighbours 2 Mo at 2.40–2.82 Å
Cl ×4; neighbours 2 Mo at 2.46–2.50 Å
Cl ×4; neighbours 1 Mo at 2.33 Å
Cl ×4; neighbours 1 C at 1.69 Å
Cl ×4; neighbours 1 Mo at 2.31 Å
Cl ×4; neighbours 1 C at 1.68 Å
Cl ×4; neighbours 1 Mo at 2.34 Å
Cl ×4; neighbours 1 Mo at 2.32 Å
Cl ×4; neighbours 2 Mo at 2.39–2.81 Å
Cl ×4; neighbours 2 Mo at 2.47–2.49 Å
Cl ×4; neighbours 1 C at 1.69 Å
Cl ×4; neighbours 2 Mo at 2.42–2.83 Å
Cl ×4; neighbours 1 Mo at 2.30 Å
Cl ×4; neighbours 1 Mo at 2.28 Å
Cl ×4; neighbours 1 C at 1.68 Å
Cl ×4; neighbours 2 Mo at 2.41–2.80 Å
Cl ×4; neighbours 1 Mo at 2.32 Å
O ×4; neighbours 1 Mo at 1.65 Å
O ×4; neighbours 1 Mo at 1.65 Å
O ×4; neighbours 1 Mo at 1.65 Å
O ×4; neighbours 1 Mo at 1.65 Å
Volume 429.5 Å³ per formula unit, formation energy -1337 kJ/mol

---

C4NCl2
Space group P2_1/c (No. 14), 28 atoms in the conventional cell
Cell: a = 6.110 Å, b = 6.174 Å, c = 12.337 Å, β = 93.43 °
C ×4; neighbours 2 C at 1.39 Å, 1 Cl at 1.71 Å
C ×4; neighbours 3 C at 1.40–1.43 Å
C ×4; neighbours 1 N at 1.16 Å, 1 C at 1.43 Å
C ×4; neighbours 2 C at 1.39 Å, 1 Cl at 1.71 Å
N ×4; neighbours 1 C at 1.16 Å
Cl ×4; neighbours 1 C at 1.71 Å
Cl ×4; neighbours 1 C at 1.71 Å
Volume 116.1 Å³ per formula unit, formation energy 96 kJ/mol

---

CNCl
Space group C2/c (No. 15), 36 atoms in the conventional cell
Cell: a = 12.783 Å, b = 7.393 Å, c = 7.381 Å, β = 120.36 °
C ×4; neighbours 2 N at 1.33 Å, 1 Cl at 1.70 Å
C ×8; neighbours 2 N at 1.33 Å, 1 Cl at 1.71 Å
N ×4; neighbours 2 C at 1.33 Å
N ×8; neighbours 2 C at 1.33 Å
Cl ×4; neighbours 1 C at 1.70 Å
Cl ×8; neighbours 1 C at 1.71 Å
Volume 50.2 Å³ per formula unit, formation energy 15 kJ/mol

---

C2NCl
Space group I-42m (No. 121), 32 atoms in the conventional cell
Cell: a = 6.979 Å, c = 12.727 Å
C ×8; neighbours 1 N at 1.18 Å
C ×8; neighbours 1 C at 1.35 Å, 1 N at 1.37 Å, 1 Cl at 1.70 Å
N ×8; neighbours 2 C at 1.18–1.37 Å
Cl ×8; neighbours 1 C at 1.70 Å
Volume 77.5 Å³ per formula unit, formation energy 228 kJ/mol

---

Crystal structure (±0.03 eV per atom)

C6N7Cl3
Space group C2/c (No. 15), 384 atoms in the conventional cell
Cell: a = 22.931 Å, b = 13.383 Å, c = 20.482 Å, β = 118.42 °
C ×8 at 0.1638 0.0731 0.1207; neighbours 2 N at 1.32 Å, 1 Cl at 1.70 Å
C ×8 at 0.0035 0.5384 0.6378; neighbours 2 N at 1.32 Å, 1 Cl at 1.72 Å
C ×8 at 0.7527 0.5718 0.5231; neighbours 3 N at 1.32–1.39 Å
C ×8 at 0.1509 0.3036 0.8702; neighbours 2 N at 1.32 Å, 1 Cl at 1.72 Å
C ×8 at 0.8635 0.6433 0.9217; neighbours 2 N at 1.33 Å, 1 Cl at 1.70 Å
C ×8 at 0.7365 0.5452 0.6293; neighbours 3 N at 1.33–1.39 Å
C ×8 at 0.1780 0.0559 0.0200; neighbours 3 N at 1.33–1.39 Å
C ×8 at 0.1577 0.3353 0.5744; neighbours 2 N at 1.33 Å, 1 Cl at 1.70 Å
C ×8 at 0.8959 0.7694 0.5213; neighbours 3 N at 1.33–1.39 Å
C ×8 at 0.0295 0.2048 0.6167; neighbours 2 N at 1.32 Å, 1 Cl at 1.71 Å
C ×8 at 0.5490 0.7878 0.9810; neighbours 3 N at 1.33–1.39 Å
C ×8 at 0.9860 0.7032 0.6330; neighbours 3 N at 1.33–1.39 Å
C ×8 at 0.1487 0.3311 0.9771; neighbours 3 N at 1.32–1.39 Å
C ×8 at 0.8090 0.6576 0.6296; neighbours 2 N at 1.32 Å, 1 Cl at 1.71 Å
C ×8 at 0.1933 0.0220 0.9219; neighbours 2 N at 1.33 Å, 1 Cl at 1.70 Å
C ×8 at 0.9236 0.5956 0.5285; neighbours 3 N at 1.32–1.39 Å
C ×8 at 0.9605 0.8665 0.6189; neighbours 2 N at 1.32 Å, 1 Cl at 1.70 Å
C ×8 at 0.5597 0.7495 0.8725; neighbours 3 N at 1.33–1.39 Å
N ×8 at 0.0200 0.6249 0.6727; neighbours 2 C at 1.32 Å
N ×8 at 0.1484 0.1045 0.0530; neighbours 2 C at 1.33 Å
N ×8 at 0.8246 0.6381 0.9532; neighbours 2 C at 1.32 Å
N ×8 at 0.1220 0.4158 0.5416; neighbours 2 C at 1.32 Å
N ×8 at 0.9353 0.6895 0.5610; neighbours 3 C at 1.39 Å
N ×8 at 0.7057 0.4978 0.6612; neighbours 2 C at 1.32 Å
N ×8 at 0.0112 0.2465 0.5510; neighbours 2 C at 1.33 Å
N ×8 at 0.7222 0.5205 0.5575; neighbours 3 C at 1.39 Å
N ×8 at 0.7812 0.6149 0.6662; neighbours 2 C at 1.32 Å
N ×8 at 0.2638 0.4479 0.5469; neighbours 2 C at 1.32 Å
N ×8 at 0.1651 0.0798 0.9516; neighbours 2 C at 1.33 Å
N ×8 at 0.9085 0.8602 0.5517; neighbours 2 C at 1.33 Å
N ×8 at 0.0928 0.2592 0.8344; neighbours 2 C at 1.32 Å
N ×8 at 0.5858 0.7892 0.9435; neighbours 3 C at 1.39 Å
N ×8 at 0.0739 0.6740 0.5487; neighbours 2 C at 1.33 Å
N ×8 at 0.5015 0.7032 0.8431; neighbours 2 C at 1.32 Å
N ×8 at 0.1819 0.3399 0.9385; neighbours 2 C at 1.32 Å
N ×8 at 0.1537 0.2445 0.5467; neighbours 2 C at 1.33 Å
N ×8 at 0.7985 0.6409 0.5610; neighbours 2 C at 1.33 Å
N ×8 at 0.9584 0.5174 0.5688; neighbours 2 C at 1.33 Å
N ×8 at 0.9995 0.7944 0.6618; neighbours 2 C at 1.32 Å
Cl ×8 at 0.4800 0.4835 0.6555; neighbours 1 C at 1.70 Å
Cl ×8 at 0.1922 0.3165 0.8195; neighbours 1 C at 1.72 Å
Cl ×8 at 0.8282 0.6099 0.8309; neighbours 1 C at 1.70 Å
Cl ×8 at 0.8750 0.8671 0.8372; neighbours 1 C at 1.70 Å
Cl ×8 at 0.8674 0.7458 0.6785; neighbours 1 C at 1.71 Å
Cl ×8 at 0.1701 0.0443 0.8311; neighbours 1 C at 1.70 Å
Cl ×8 at 0.0468 0.4376 0.6904; neighbours 1 C at 1.72 Å
Cl ×8 at 0.2163 0.3505 0.6647; neighbours 1 C at 1.70 Å
Cl ×8 at 0.1039 0.1440 0.6549; neighbours 1 C at 1.71 Å
Volume 230.3 Å³ per formula unit, formation energy 2.71 eV per formula unit